## Crystal structure (computed, ±3 kJ/mol per atom)

### Zn2BO4
Space group Pnma (No. 62), 28 atoms in the conventional cell
Cell: a = 9.654 Å, b = 3.109 Å, c = 9.310 Å
Zn ×4 at 0.1491 0.7500 0.5626
Zn ×4 at 0.1013 0.7500 0.1883
B ×4 at 0.1633 0.7500 0.8661
O ×4 at 0.2520 0.7500 0.7491
O ×4 at 0.2193 0.7500 0.0024
O ×4 at 0.0237 0.7500 0.8456
O ×4 at 0.5034 0.7500 0.0922
Volume 69.9 Å³ per formula unit, formation energy −1239 kJ/mol

* * *

## Crystal structures (±0.05 eV per atom)

### Ni4B3
Space group Pnma (No. 62), 28 atoms in the conventional cell
Cell: a = 11.922 Å, b = 2.987 Å, c = 6.549 Å
Ni ×4 at 0.6488 0.2500 0.0072; neighbours 6 B at 2.11–2.40 Å, 11 Ni at 2.45–2.99 Å
Ni ×4 at 0.7997 0.7500 0.1195; neighbours 4 B at 2.03–2.10 Å, 10 Ni at 2.45–2.99 Å
Ni ×4 at 0.0504 0.7500 0.7518; neighbours 7 B at 2.06–2.34 Å, 10 Ni at 2.48–2.99 Å
Ni ×4 at 0.1236 0.7500 0.1700; neighbours 6 B at 2.12–2.20 Å, 11 Ni at 2.51–2.99 Å
B ×4 at 0.7432 0.7500 0.8163; neighbours 9 Ni at 2.04–2.40 Å
B ×4 at 0.9757 0.2500 0.5618; neighbours 2 B at 1.79 Å, 7 Ni at 2.08–2.14 Å
B ×4 at 0.9612 0.7500 0.0219; neighbours 2 B at 1.78 Å, 7 Ni at 2.03–2.20 Å
Volume 58.3 Å³ per formula unit, formation energy -1.88 eV per formula unit

### EuV2IO9
Space group Pbcm (No. 57), 52 atoms in the conventional cell
Cell: a = 6.928 Å, b = 14.283 Å, c = 7.166 Å
Eu ×4 at 0.3534 0.5462 0.7500; neighbours 9 O at 2.33–2.61 Å
V ×4 at 0.9580 0.2500 0.5000; neighbours 5 O at 1.66–1.93 Å
V ×4 at 0.3184 0.2721 0.7500; neighbours 5 O at 1.64–2.03 Å
I ×4 at 0.7990 0.4470 0.7500; neighbours 3 O at 1.78–1.82 Å
O ×8 at 0.6729 0.5127 0.5691; neighbours 1 I at 1.82 Å, 2 Eu at 2.44–2.61 Å
O ×4 at 0.0287 0.5033 0.7500; neighbours 1 I at 1.78 Å, 1 Eu at 2.33 Å
O ×8 at 0.8212 0.3423 0.4523; neighbours 1 V at 1.66 Å, 1 Eu at 2.47 Å
O ×4 at 0.0268 0.2175 0.2500; neighbours 3 V at 1.91–2.03 Å
O ×4 at 0.2367 0.2500 0.5000; neighbours 3 V at 1.91–1.93 Å
O ×4 at 0.4895 0.1928 0.7500; neighbours 1 V at 1.64 Å, 1 Eu at 2.36 Å
O ×4 at 0.4204 0.3771 0.7500; neighbours 1 V at 1.66 Å, 1 Eu at 2.46 Å
Volume 177.3 Å³ per formula unit, formation energy -27.37 eV per formula unit

### CaCo3V4O12
Space group R-3 (No. 148), 60 atoms in the conventional cell
Cell: a = 10.368 Å, c = 6.328 Å
Ca ×3 at 0.6667 0.3333 0.3333; neighbours 12 O at 2.57–2.60 Å
V ×3 at 0.6667 0.3333 0.8333; neighbours 6 O at 1.92 Å
V ×9 at 0.5000 0.5000 0.5000; neighbours 6 O at 1.86–1.97 Å
Co ×9 at 0.5000 0.5000 0.0000; neighbours 4 O at 2.00–2.02 Å
O ×18 at 0.2240 0.2657 0.0679; neighbours 2 V at 1.86–1.97 Å, 1 Co at 2.02 Å, 1 Ca at 2.60 Å
O ×18 at 0.3111 0.8044 0.9899; neighbours 2 V at 1.92–1.94 Å, 1 Co at 2.00 Å, 1 Ca at 2.57 Å
Volume 196.4 Å³ per formula unit, formation energy -44.26 eV per formula unit